# Relaxed crystal structures (calculated, ±1.2 kcal/mol per atom)

VSiO4
Space group Ia-3d (No. 230), 144 atoms in the conventional cell
Cell: a = 10.986 Å
V ×24 at 0.0000 0.2500 0.6250
Si ×24 at 0.0000 0.2500 0.8750
O ×96 at 0.0906 0.1842 0.2792
Volume 55.2 Å³ per formula unit, formation energy −329 kcal/mol

InSe2
Space group P4/nmm (No. 129), 6 atoms in the conventional cell, origin choice 2
Cell: a = 3.848 Å, c = 9.154 Å
In ×2 at 0.7500 0.7500 0.6970
Se ×2 at 0.7500 0.7500 0.3659
Se ×2 at 0.7500 0.2500 0.0000
Volume 67.8 Å³ per formula unit, formation energy −18 kcal/mol

Li3Fe8B8O24
Space group P1 (No. 1), 43 atoms in the conventional cell
Cell: a = 5.148 Å, b = 8.940 Å, c = 11.153 Å, α = 113.49 °, β = 102.58 °, γ = 90.78 °
Li ×1 at 0.7171 0.3770 0.0988
Li ×1 at 0.7373 0.0899 0.8463
Li ×1 at 0.0341 0.3655 0.3966
Fe ×1 at 0.9815 0.9659 0.6219
Fe ×1 at 0.7497 0.0553 0.1265
Fe ×1 at 0.5331 0.5374 0.3678
Fe ×1 at 0.7419 0.4357 0.8624
Fe ×1 at 0.2241 0.5661 0.1149
Fe ×1 at 0.4844 0.4767 0.6205
Fe ×1 at 0.0229 0.0110 0.3693
Fe ×1 at 0.2660 0.9323 0.8821
B ×1 at 0.9723 0.3019 0.6122
B ×1 at 0.7212 0.7239 0.1226
B ×1 at 0.5221 0.1900 0.3718
B ×1 at 0.7624 0.7678 0.8664
B ×1 at 0.4760 0.8123 0.6308
B ×1 at 0.2344 0.2360 0.1185
B ×1 at 0.0370 0.6801 0.3676
B ×1 at 0.2618 0.2637 0.8788
O ×1 at 0.9724 0.2322 0.1217
O ×1 at 0.8796 0.8719 0.1753
O ×1 at 0.8403 0.5786 0.0796
O ×1 at 0.9025 0.5450 0.3610
O ×1 at 0.9539 0.8352 0.4264
O ×1 at 0.7739 0.1704 0.3413
O ×1 at 0.7413 0.3352 0.6564
O ×1 at 0.4565 0.7190 0.1109
O ×1 at 0.3870 0.3852 0.1552
O ×1 at 0.5335 0.6551 0.5686
O ×1 at 0.6456 0.9435 0.6541
O ×1 at 0.3591 0.0953 0.0735
O ×1 at 0.6473 0.9148 0.9122
O ×1 at 0.3665 0.0634 0.3647
O ×1 at 0.4380 0.3459 0.4109
O ×1 at 0.6022 0.6213 0.8169
O ×1 at 0.5314 0.2694 0.8897
O ×1 at 0.2570 0.6696 0.3152
O ×1 at 0.2431 0.8385 0.6761
O ×1 at 0.0470 0.1436 0.5752
O ×1 at 0.1201 0.4162 0.5961
O ×1 at 0.1330 0.4016 0.9181
O ×1 at 0.1075 0.1114 0.8323
O ×1 at 0.0254 0.7731 0.8713
Volume 456.6 Å³ per formula unit, formation energy −2142 kcal/mol

Li4NiSn3P4O16
Space group P1 (No. 1), 28 atoms in the conventional cell
Cell: a = 4.831 Å, b = 7.297 Å, c = 10.269 Å, α = 84.36 °, β = 84.95 °, γ = 85.14 °
Li ×1 at 0.9072 0.7248 0.9756
Li ×1 at 0.1225 0.2520 0.0704
Li ×1 at 0.4416 0.1597 0.4710
Li ×1 at 0.4865 0.7600 0.5025
Ni ×1 at 0.0377 0.9337 0.2646
Sn ×1 at 0.4240 0.0464 0.7994
Sn ×1 at 0.6156 0.5146 0.2213
Sn ×1 at 0.9052 0.5160 0.7151
P ×1 at 0.1369 0.5377 0.4153
P ×1 at 0.3502 0.5139 0.9248
P ×1 at 0.6484 1.0000 0.0954
P ×1 at 0.8779 0.9676 0.5627
O ×1 at 0.2294 0.5570 0.5520
O ×1 at 0.2691 0.7004 0.3245
O ×1 at 0.2811 0.3617 0.3616
O ×1 at 0.1907 0.9769 0.5495
O ×1 at 0.3334 0.0218 0.1253
O ×1 at 0.1778 0.6434 0.8277
O ×1 at 0.3495 0.3142 0.8865
O ×1 at 0.1986 0.5168 0.0623
O ×1 at 0.7272 0.9941 0.9464
O ×1 at 0.7976 0.1459 0.1533
O ×1 at 0.7785 0.8137 0.1593
O ×1 at 0.6398 0.5807 0.9218
O ×1 at 0.8213 0.5516 0.4124
O ×1 at 0.7140 0.1306 0.6296
O ×1 at 0.7692 0.7941 0.6452
O ×1 at 0.7691 0.9705 0.4245
Volume 357.8 Å³ per formula unit, formation energy −1451 kcal/mol

Mg2AgHg
Space group Fm-3m (No. 225), 16 atoms in the conventional cell
Cell: a = 6.685 Å
Mg ×8 at 0.2500 0.7500 0.2500
Ag ×4 at 0.0000 0.0000 0.0000
Hg ×4 at 0.0000 0.0000 0.5000
Volume 74.7 Å³ per formula unit, formation energy −24 kcal/mol

CsWCl6
Space group C2/c (No. 15), 32 atoms in the conventional cell
Cell: a = 11.902 Å, b = 6.176 Å, c = 12.079 Å, β = 101.67 °
Cs ×4 at 0.5000 0.6039 0.7500
W ×4 at 0.7500 0.7500 0.5000
Cl ×8 at 0.7141 0.9146 0.6631
Cl ×8 at 0.6518 0.4417 0.5380
Cl ×8 at 0.9198 0.6060 0.6025
Volume 217.4 Å³ per formula unit, formation energy −250 kcal/mol

Rb6MoN4
Space group P4_2/nmc (No. 137), 22 atoms in the conventional cell, origin choice 2
Cell: a = 8.389 Å, c = 7.010 Å
Rb ×4 at 0.2500 0.2500 0.4335
Rb ×8 at 0.4516 0.9516 0.2500
Mo ×2 at 0.7500 0.2500 0.2500
N ×8 at 0.5577 0.2500 0.1047
Volume 246.6 Å³ per formula unit, formation energy 2 kcal/mol

NaSrP
Space group P-62m (No. 189), 9 atoms in the conventional cell
Cell: a = 7.624 Å, c = 4.455 Å
Na ×3 at 0.7585 0.0000 0.5000
Sr ×3 at 0.0000 0.4151 0.0000
P ×2 at 0.3333 0.6667 0.5000
P ×1 at 0.0000 0.0000 0.0000
Volume 74.7 Å³ per formula unit, formation energy −66 kcal/mol